## Relaxed crystal structure (computed, ±0.7 kcal/mol per atom)

Ba2CuGe2O7
Space group P-42_1m (No. 113), 24 atoms in the conventional cell
Cell: a = 8.455 Å, c = 5.409 Å
Ba ×4 at 0.6662 0.1662 0.9925; neighbours 8 O at 2.66–3.04 Å
Cu ×2 at 0.0000 0.0000 0.5000; neighbours 4 O at 1.94 Å
Ge ×4 at 0.8614 0.3614 0.5270; neighbours 4 O at 1.72–1.79 Å
O ×8 at 0.6857 0.4190 0.6701; neighbours 1 Ge at 1.74 Å, 1 Cu at 1.94 Å, 2 Ba at 2.76–3.04 Å
O ×4 at 0.8661 0.3661 0.2094; neighbours 1 Ge at 1.72 Å, 3 Ba at 2.66–2.78 Å
O ×2 at 0.0000 0.5000 0.6535; neighbours 2 Ge at 1.79 Å, 2 Ba at 2.76 Å
Volume 193.3 Å³ per formula unit, formation energy −646 kcal/mol
Same arrangement of atoms: Eu2MnSi2O7, K2CoV2O7, Sr2MgGe2O7, Ba2CoSi2O7